# Na2TZrP3O12, T = Al, Ga and In, space group Cc (No. 9) (calculated, ±0.03 eV per atom)

compound,a (Å),b (Å),c (Å),β (°),volume per formula unit (Å³),formation energy (eV per formula unit)
Na2AlZrP3O12,15.065,8.607,8.779,124.2,235.4,-55.30
Na2GaZrP3O12,15.155,8.667,8.838,124.2,239.9,-52.18
Na2InZrP3O12,15.405,8.849,9.001,124.3,253.3,-51.78

# Na2XCSO7, X = V, Mn, Fe, Co and Ni, space group P2_1/m (No. 11) (±3 kJ/mol per atom)

compound   a (Å)  b (Å)  c (Å)  β (°)  volume per formula unit (Å³)  X–O distance (Å)  formation energy from the elements (kJ/mol)
Na2VCSO7   5.192  6.635  8.953  91.0   154.2                         2.09              -2236
Na2MnCSO7  5.221  6.737  9.000  91.2   158.2                         2.11              -2247
Na2FeCSO7  5.137  6.680  8.930  90.8   153.2                         2.02              -2104
Na2CoCSO7  5.161  6.624  8.880  91.2   151.8                         2.03              -2069
Na2NiCSO7  5.140  6.555  8.826  91.2   148.6                         2.00              -2064